# Crystal structure (computed, from a machine-learned potential, ±0.04 eV/atom)

### ScPaO4
Space group P4/mmm (No. 123), 6 atoms in the conventional cell
Cell: a = 3.696 Å, c = 5.152 Å
Sc ×1 at 0.0000 0.0000 0.0000; neighbours 8 O at 2.25 Å
Pa ×1 at 0.5000 0.5000 0.5000; neighbours 8 O at 2.26 Å
O ×4 at 0.5000 0.0000 0.7522; neighbours 2 Sc at 2.25 Å, 2 Pa at 2.26 Å
Volume 70.4 Å³ per formula unit, formation energy -3.972 eV/atom
Same arrangement of atoms: HoPaO4, MgTiH4, BaSrI4, NaHoF4